Relaxed crystal structures (computed, ±0.03 eV/atom)

### RbYW2O8
Space group C2/c (No. 15), 48 atoms in the conventional cell
Cell: a = 10.602 Å, b = 10.395 Å, c = 7.523 Å, β = 130.45 °
Rb ×4 at 0.5000 0.6978 0.7500
Y ×4 at 0.5000 0.2713 0.7500
W ×8 at 0.3046 0.0017 0.7674
O ×8 at 0.3116 0.9277 0.5606
O ×8 at 0.7746 0.1587 0.8723
O ×8 at 0.5234 0.1084 0.9700
O ×8 at 0.1275 0.9206 0.6927
Volume 157.7 Å³ per formula unit, formation energy -2.747 eV/atom

### RbYbW2O8
Space group P-3m1 (No. 164), 12 atoms in the conventional cell
Cell: a = 5.932 Å, c = 7.566 Å
Rb ×1 at 0.0000 0.0000 0.0000
Yb ×1 at 0.0000 0.0000 0.5000
W ×2 at 0.3333 0.6667 0.2452
O ×6 at 0.1684 0.8316 0.3209
O ×2 at 0.3333 0.6667 0.0156
Volume 230.6 Å³ per formula unit, formation energy -2.604 eV/atom

### Rb3YO3
Space group C2/m (No. 12), 28 atoms in the conventional cell
Cell: a = 7.632 Å, b = 12.177 Å, c = 7.160 Å, β = 98.71 °
Rb ×4 at 0.8601 0.5000 0.6376
Rb ×4 at 0.0000 0.2038 0.5000
Rb ×4 at 0.0000 0.7416 0.0000
Y ×4 at 0.6811 0.5000 0.1479
O ×4 at 0.6012 0.5000 0.8407
O ×8 at 0.8116 0.6406 0.2678
Volume 164.5 Å³ per formula unit, formation energy -2.148 eV/atom

### RbYO2
Space group R-3m (No. 166), 12 atoms in the conventional cell
Cell: a = 3.468 Å, c = 19.391 Å
Rb ×3 at 0.0000 0.0000 0.0000
Y ×3 at 0.3333 0.6667 0.1667
O ×6 at 0.6667 0.3333 0.1078
Volume 67.3 Å³ per formula unit, formation energy -3.063 eV/atom